# Crystal structures of Sb2Te (computed, ±7 meV/atom)

1) P-3m1, 92.5 Å³ per formula unit, energy above the lowest 0 meV/atom; a = 4.269 Å, c = 17.575 Å
   Sb (0.000, 0.000, 0.653): 3 Sb at 2.90 Å
   Sb (0.667, 0.333, 0.435): 3 Sb at 2.90 Å
   Sb (0.333, 0.667, 0.889): 6 Te at 3.00–3.15 Å
   Te (0.000, 0.000, 0.000): 6 Sb at 3.15 Å
   Te (0.667, 0.333, 0.792): 3 Sb at 3.00 Å
2) Cc, 92.1 Å³ per formula unit, energy above the lowest 71 meV/atom; a = 10.262 Å, b = 6.752 Å, c = 7.329 Å, β = 133.5 °
   Sb (0.614, 0.196, 0.757): 1 Te at 2.89 Å, 2 Sb at 2.90 Å
   Sb (0.402, 0.407, 0.284): 1 Te at 2.85 Å, 2 Sb at 2.90 Å
   Te (0.859, 0.378, 0.459): 2 Sb at 2.85–2.89 Å